Relaxed crystal structures (computed, ±1.2 kcal/mol per atom)

### ScAlN2
Space group I4_1/amd (No. 141), 16 atoms in the conventional cell, origin choice 2
Cell: a = 4.356 Å, c = 8.345 Å
Sc ×4 at 0.0000 0.7500 0.1250
Al ×4 at 0.5000 0.2500 0.1250
N ×8 at 0.0000 0.7500 0.8629
Volume 39.6 Å³ per formula unit, formation energy -154 kcal/mol
Same arrangement of atoms: LiTlO2, LiDySe2, AgInSe2, YbNdO2

---

### Sm3AlN
Space group Cm (No. 8), 10 atoms in the conventional cell
Cell: a = 9.102 Å, b = 8.590 Å, c = 5.960 Å, β = 96.84 °
Sm ×4 at 0.8166 0.7612 0.4201
Sm ×2 at 0.0717 0.5000 0.9566
Al ×2 at 0.0704 0.5000 0.4488
N ×2 at 0.2255 0.5000 0.2543
Volume 231.3 Å³ per formula unit, formation energy 2 kcal/mol

---

### Sr3Al2N4
Space group Pnna (No. 52), 36 atoms in the conventional cell
Cell: a = 5.884 Å, b = 9.973 Å, c = 9.521 Å
Sr ×4 at 0.7500 0.5000 0.0954
Sr ×8 at 0.8840 0.8450 0.0853
Al ×4 at 0.3311 0.7500 0.2500
Al ×4 at 0.7500 0.0000 0.7298
N ×8 at 0.9808 0.5970 0.6703
N ×8 at 0.6314 0.6460 0.8721
Volume 139.7 Å³ per formula unit, formation energy -243 kcal/mol

Relaxed crystal structures (±0.05 eV per atom)

AlTa4N3
Space group P6_3/mmc (No. 194), 16 atoms in the conventional cell
Cell: a = 2.945 Å, c = 25.717 Å
Ta ×4 at 0.6667 0.3333 0.9455
Ta ×4 at 0.6667 0.3333 0.3371
Al ×2 at 0.6667 0.3333 0.7500
N ×2 at 0.0000 0.0000 0.0000
N ×4 at 0.0000 0.0000 0.8923
Volume 96.6 Å³ per formula unit, formation energy -7.61 eV per formula unit

Tb3AlN
Space group Pm-3m (No. 221), 5 atoms in the conventional cell
Cell: a = 4.773 Å
Tb ×3 at 0.5000 0.5000 0.0000
Al ×1 at 0.0000 0.0000 0.0000
N ×1 at 0.5000 0.5000 0.5000
Volume 108.7 Å³ per formula unit, formation energy -4.82 eV per formula unit

Al4Te3N2
Space group Pnma (No. 62), 36 atoms in the conventional cell
Cell: a = 6.282 Å, b = 11.057 Å, c = 10.442 Å
Al ×4 at 0.2234 0.7500 0.4585
Al ×4 at 0.3903 0.7500 0.8918
Al ×8 at 0.1185 0.0244 0.5997
Te ×4 at 0.4911 0.7500 0.6514
Te ×8 at 0.0227 0.0747 0.8395
N ×8 at 0.9746 0.1240 0.4793
Volume 181.3 Å³ per formula unit, formation energy -6.72 eV per formula unit

AlTiN2
Space group R-3m (No. 166), 12 atoms in the conventional cell
Cell: a = 2.905 Å, c = 14.609 Å
Ti ×3 at 0.3333 0.6667 0.1667
Al ×3 at 0.0000 0.0000 0.0000
N ×6 at 0.6667 0.3333 0.0775
Volume 35.6 Å³ per formula unit, formation energy -5.97 eV per formula unit